Crystal structure (computed, machine-learned potential, ±0.05 eV per atom)

### NaCrN
Space group P6_3mc (No. 186), 6 atoms in the conventional cell
Cell: a = 3.109 Å, c = 10.385 Å
Na ×2; neighbours 3 N at 2.60 Å
Cr ×2; neighbours 3 N at 1.89 Å
N ×2; neighbours 3 Cr at 1.89 Å, 3 Na at 2.60 Å
Volume 43.5 Å³ per formula unit, formation energy −0.33 eV per formula unit

---

Crystal structures (±0.04 eV/atom)

### Np2Cr3N4O16
Space group P-1 (No. 2), 50 atoms in the conventional cell
Cell: a = 8.625 Å, b = 9.877 Å, c = 10.318 Å, α = 111.03 °, β = 93.71 °, γ = 95.00 °
Np ×2; neighbours 7 O at 1.74–2.42 Å
Np ×2; neighbours 8 O at 1.79–2.69 Å
Cr ×2; neighbours 4 O at 1.58–1.76 Å
Cr ×2; neighbours 4 O at 1.57–1.78 Å
Cr ×2; neighbours 4 O at 1.58–1.75 Å
N ×2; neighbours 1 N at 1.10 Å
N ×2; neighbours 1 N at 1.10 Å
N ×2; neighbours 1 N at 1.10 Å
N ×2; neighbours 1 N at 1.10 Å
O ×2; neighbours 1 Np at 1.74 Å
O ×2; neighbours 1 Np at 1.74 Å
O ×2; neighbours 1 Np at 1.79 Å
O ×2; neighbours 1 O at 1.34 Å, 2 Np at 2.41–2.55 Å
O ×2; neighbours 1 Cr at 1.74 Å, 2 Np at 2.30–2.42 Å
O ×2; neighbours 1 Cr at 1.76 Å, 2 Np at 2.23–2.42 Å
O ×2; neighbours 1 Cr at 1.58 Å
O ×2; neighbours 1 Cr at 1.58 Å
O ×2; neighbours 1 Cr at 1.78 Å, 1 Np at 2.04 Å
O ×2; neighbours 1 Cr at 1.76 Å, 1 Np at 2.08 Å
O ×2; neighbours 1 Cr at 1.58 Å
O ×2; neighbours 1 Cr at 1.57 Å
O ×2; neighbours 1 Cr at 1.75 Å, 2 Np at 2.31–2.37 Å
O ×2; neighbours 1 Cr at 1.61 Å, 1 Np at 2.69 Å
O ×2; neighbours 1 Cr at 1.71 Å, 1 Np at 2.18 Å
O ×2; neighbours 1 Cr at 1.58 Å
Volume 406.5 Å³ per formula unit, formation energy -1.583 eV/atom

---

### Cr3NO8
Space group C2 (No. 5), 24 atoms in the conventional cell
Cell: a = 8.527 Å, b = 5.383 Å, c = 7.766 Å, β = 99.21 °
Cr ×2; neighbours 6 O at 1.85–1.93 Å
Cr ×4; neighbours 4 O at 1.57–1.71 Å
N ×2
O ×4; neighbours 1 Cr at 1.57 Å
O ×4; neighbours 2 Cr at 1.70–1.88 Å
O ×4; neighbours 2 Cr at 1.71–1.85 Å
O ×4; neighbours 2 Cr at 1.65–1.93 Å
Volume 175.9 Å³ per formula unit, formation energy -1.062 eV/atom

---

### CrN2O4
Space group P-1 (No. 2), 14 atoms in the conventional cell
Cell: a = 5.146 Å, b = 5.217 Å, c = 7.892 Å, α = 78.87 °, β = 78.81 °, γ = 79.44 °
Cr ×2; neighbours 4 O at 1.59–2.10 Å, 1 N at 1.95 Å
N ×2; neighbours 1 O at 1.35 Å, 1 N at 1.46 Å, 1 Cr at 1.95 Å
N ×2; neighbours 1 O at 1.15 Å
O ×2; neighbours 1 N at 1.35 Å, 1 Cr at 1.85 Å
O ×2; neighbours 1 N at 1.15 Å, 1 Cr at 2.10 Å
O ×2; neighbours 1 Cr at 1.59 Å
O ×2; neighbours 1 Cr at 1.60 Å
Volume 100.8 Å³ per formula unit, formation energy -0.274 eV/atom